Lowest-energy products of mixtures of solids, 0 K (computed, from a machine-learned potential)

BeI2 + ZnI2: no products of lower energy found

3 FeSe + PbSe2 ⟶ Fe + 2 FeSe2 + PbSe
Formation energies (kcal/mol): FeSe -14; PbSe2 -22; Fe 0; FeSe2 -30; PbSe -23.
ΔE = 1×(0) + 2×(-30) + 1×(-23) − 3×(-14) − 1×(-22) = -19 ± 8 kcal/mol

Yb2Se3 + In2Se3: no products of lower energy found

3 CdI2 + 2 Lu ⟶ 3 Cd + 2 LuI3
Formation energies (kcal/mol): CdI2 -49; Lu 0; Cd 0; LuI3 -133.
ΔE = 3×(0) + 2×(-133) − 3×(-49) − 2×(0) = -119 ± 5 kcal/mol

TiCl4 + Tc: no products of lower energy found

ErCl3 + HfCl4: no products of lower energy found

Sc2Se3 + Rh2Se3: no products of lower energy found

PrF3 + Ni: no products of lower energy found


BeI2 + CdI2: no products of lower energy found
AcBr3 + PdBr2: no products of lower energy found
RhI3 + Tc: no products of lower energy found
Hg2Br2 + Sn -> 2 Hg + SnBr2   -51 ± 10 kJ/mol


BeI2 + AcI3: no products of lower energy found
Ce2Se3 + Sc2Se3: no products of lower energy found


Reaction energies between solids at 0 K

3 BeI2 + 2 NdF3 -> 3 BeF2 + 2 NdI3
Formation energies (eV): BeI2 -2.177; NdF3 -17.610; BeF2 -10.728; NdI3 -6.155.
ΔE = 3×(-10.728) + 2×(-6.155) − 3×(-2.177) − 2×(-17.610) ≈ -2.74 ± 0.12 eV

2 KBr + SrSe -> K2Se + SrBr2
Formation energies (eV): KBr -4.01; SrSe -4.76; K2Se -3.84; SrBr2 -7.36.
ΔE = 1×(-3.84) + 1×(-7.36) − 2×(-4.01) − 1×(-4.76) = 1.58 ± 0.18 eV

2 K3N + Ga2Se3 -> 3 K2Se + 2 GaN
Formation energies (eV): K3N 1.928; Ga2Se3 -3.712; K2Se -3.842; GaN -1.367.
ΔE = 3×(-3.842) + 2×(-1.367) − 2×(1.928) − 1×(-3.712) ≈ -14.40 ± 0.4 eV